Crystal structures (computed, ±0.05 eV per atom)

NaMgMoO3
Space group R3m (No. 160), 18 atoms in the conventional cell
Cell: a = 5.515 Å, c = 8.386 Å
Na ×3 at 0.3333 0.6667 0.0418; neighbours 9 O at 2.26–3.02 Å
Mg ×3 at 0.3333 0.6667 0.3827; neighbours 3 O at 1.95 Å
Mo ×3 at 0.3333 0.6667 0.6982; neighbours 6 O at 2.08–2.16 Å
O ×9 at 0.1638 0.8362 0.8542; neighbours 1 Mg at 1.95 Å, 2 Mo at 2.08–2.16 Å, 3 Na at 2.26–3.02 Å
Volume 73.6 Å³ per formula unit, formation energy -9.71 eV per formula unit

Na4MgMo4O10
Space group C2 (No. 5), 38 atoms in the conventional cell
Cell: a = 7.852 Å, b = 14.795 Å, c = 5.548 Å, β = 134.34 °
Na ×4 at 0.8039 0.6375 0.0649; neighbours 8 O at 2.29–2.93 Å
Na ×4 at 0.2377 0.3417 0.0617; neighbours 6 O at 2.32–2.78 Å
Mg ×2 at 0.5000 0.5478 0.5000; neighbours 5 O at 1.96–2.13 Å
Mo ×4 at 0.2521 0.7261 0.4973; neighbours 6 O at 1.98–2.13 Å
Mo ×4 at 0.1901 0.4754 0.6156; neighbours 4 O at 1.90–2.70 Å, 1 Mo at 2.28 Å
O ×2 at 0.5000 0.2370 0.0000; neighbours 2 Mo at 1.98 Å, 4 Na at 2.33–2.78 Å
O ×2 at 0.5000 0.2391 0.5000; neighbours 2 Mo at 2.00 Å, 4 Na at 2.29–2.34 Å
O ×2 at 0.5000 0.6908 0.5000; neighbours 2 Mo at 2.01 Å, 1 Mg at 2.12 Å, 2 Na at 2.38 Å
O ×2 at 0.5000 0.7171 0.0000; neighbours 2 Mo at 2.00 Å, 4 Na at 2.45–2.47 Å
O ×4 at 0.2082 0.5833 0.4384; neighbours 2 Mo at 1.93–2.13 Å, 1 Mg at 2.13 Å, 3 Na at 2.41–2.93 Å
O ×4 at 0.8167 0.3616 0.5500; neighbours 2 Mo at 1.90–2.04 Å, 2 Na at 2.44–2.49 Å
O ×4 at 0.6477 0.4877 0.9241; neighbours 2 Mo at 1.91–2.70 Å, 1 Mg at 1.96 Å, 2 Na at 2.32–2.38 Å
Volume 230.5 Å³ per formula unit, formation energy -35.15 eV per formula unit

Na2Mg5Mo6O24
Space group P1 (No. 1), 37 atoms in the conventional cell
Cell: a = 6.922 Å, b = 8.521 Å, c = 10.196 Å, α = 106.86 °, β = 104.57 °, γ = 103.21 °
Na ×1 at 0.0302 0.5048 0.0210; neighbours 5 O at 2.29–2.45 Å
Na ×1 at 0.2833 0.2915 0.2972; neighbours 5 O at 2.19–2.34 Å
Mg ×1 at 0.3835 0.9570 0.1059; neighbours 6 O at 2.00–2.14 Å
Mg ×1 at 0.6303 0.0475 0.8981; neighbours 6 O at 2.01–2.22 Å
Mg ×1 at 0.9532 0.7982 0.4818; neighbours 6 O at 2.02–2.15 Å
Mg ×1 at 0.0324 0.1937 0.5117; neighbours 6 O at 2.01–2.14 Å
Mg ×1 at 0.7196 0.7228 0.6967; neighbours 5 O at 1.97–2.11 Å
Mo ×1 at 0.4058 0.7473 0.3776; neighbours 4 O at 1.74–1.83 Å
Mo ×1 at 0.5903 0.2705 0.6310; neighbours 4 O at 1.75–1.78 Å
Mo ×1 at 0.8823 0.8967 0.1623; neighbours 4 O at 1.71–1.81 Å
Mo ×1 at 0.1152 0.0836 0.8299; neighbours 5 O at 1.70–2.74 Å
Mo ×1 at 0.7875 0.3367 0.2372; neighbours 4 O at 1.74–1.77 Å
Mo ×1 at 0.2195 0.6675 0.7625; neighbours 4 O at 1.72–1.81 Å
O ×1 at 0.2506 0.8191 0.4768; neighbours 1 Mo at 1.74 Å, 1 Mg at 2.04 Å
O ×1 at 0.7483 0.1941 0.5360; neighbours 1 Mo at 1.75 Å, 1 Mg at 2.04 Å
O ×1 at 0.6682 0.9584 0.0721; neighbours 1 Mo at 1.81 Å, 2 Mg at 2.08–2.10 Å
O ×1 at 0.3312 0.0200 0.9144; neighbours 1 Mo at 1.81 Å, 2 Mg at 2.08–2.14 Å
O ×1 at 0.8296 0.6796 0.0763; neighbours 1 Mo at 1.71 Å, 1 Na at 2.31 Å
O ×1 at 0.1684 0.2981 0.9228; neighbours 1 Mo at 1.70 Å, 1 Na at 2.29 Å
O ×1 at 0.1187 0.0007 0.1420; neighbours 1 Mo at 1.77 Å, 1 Mg at 2.05 Å, 1 Na at 2.34 Å
O ×1 at 0.8700 0.9717 0.8423; neighbours 1 Mo at 1.80 Å, 2 Mg at 2.04–2.06 Å
O ×1 at 0.4444 0.8664 0.2671; neighbours 1 Mo at 1.75 Å, 1 Mg at 2.00 Å
O ×1 at 0.5781 0.1709 0.7587; neighbours 1 Mo at 1.76 Å, 1 Mg at 2.01 Å
O ×1 at 0.2604 0.5348 0.2594; neighbours 1 Mo at 1.74 Å, 2 Na at 2.25–2.45 Å
O ×1 at 0.7049 0.4998 0.7206; neighbours 1 Mo at 1.78 Å, 1 Mg at 1.97 Å
O ×1 at 0.8003 0.2901 0.0594; neighbours 1 Mo at 1.77 Å, 1 Mg at 2.08 Å, 1 Na at 2.33 Å
O ×1 at 0.2262 0.7036 0.9426; neighbours 1 Mo at 1.76 Å, 1 Mg at 2.13 Å, 1 Na at 2.37 Å
O ×1 at 0.8360 0.5573 0.3268; neighbours 1 Mo at 1.74 Å, 1 Mg at 2.02 Å
O ×1 at 0.1560 0.4476 0.6714; neighbours 1 Mo at 1.72 Å, 1 Mg at 2.12 Å
O ×1 at 0.9149 0.9372 0.3505; neighbours 1 Mo at 1.79 Å, 2 Mg at 2.04–2.14 Å
O ×1 at 0.0768 0.0564 0.6451; neighbours 1 Mo at 1.77 Å, 2 Mg at 2.05–2.15 Å
O ×1 at 0.9755 0.2682 0.3398; neighbours 1 Mo at 1.77 Å, 1 Mg at 2.01 Å, 1 Na at 2.26 Å
O ×1 at 0.0155 0.7386 0.6709; neighbours 2 Mo at 1.81–2.74 Å, 2 Mg at 2.10 Å
O ×1 at 0.6506 0.7542 0.5039; neighbours 1 Mo at 1.83 Å, 2 Mg at 2.01–2.12 Å
O ×1 at 0.3364 0.2256 0.5075; neighbours 1 Mo at 1.77 Å, 1 Mg at 2.07 Å, 1 Na at 2.33 Å
O ×1 at 0.5341 0.2198 0.2245; neighbours 1 Mo at 1.76 Å, 1 Mg at 2.07 Å, 1 Na at 2.19 Å
O ×1 at 0.4717 0.7698 0.7565; neighbours 1 Mo at 1.79 Å, 2 Mg at 2.04–2.22 Å
Volume 526.7 Å³ per formula unit, formation energy -88.55 eV per formula unit

Rb3NaMgMo2O8
Space group P1 (No. 1), 15 atoms in the conventional cell
Cell: a = 5.756 Å, b = 6.049 Å, c = 7.723 Å, α = 109.40 °, β = 96.04 °, γ = 94.03 °
Rb ×1 at 0.7298 0.7739 0.5150; neighbours 9 O at 2.81–3.60 Å
Rb ×1 at 0.3412 0.2410 0.4902; neighbours 9 O at 2.84–3.27 Å
Rb ×1 at 0.8237 0.0644 0.1344; neighbours 8 O at 2.83–3.44 Å
Na ×1 at 0.3583 0.8657 0.8221; neighbours 5 O at 2.38–2.95 Å
Mg ×1 at 0.5158 0.4930 0.0003; neighbours 6 O at 2.07–2.17 Å
Mo ×1 at 0.8702 0.3963 0.7731; neighbours 4 O at 1.79–1.89 Å
Mo ×1 at 0.1821 0.6204 0.2404; neighbours 4 O at 1.81–1.86 Å
O ×1 at 0.6433 0.1960 0.8265; neighbours 1 Mo at 1.89 Å, 1 Mg at 2.09 Å, 1 Na at 2.48 Å, 3 Rb at 2.87–3.07 Å
O ×1 at 0.6816 0.6428 0.8313; neighbours 1 Mo at 1.87 Å, 1 Mg at 2.09 Å, 1 Na at 2.38 Å, 3 Rb at 2.83–3.27 Å
O ×1 at 0.8567 0.2477 0.5295; neighbours 1 Mo at 1.79 Å, 5 Rb at 2.84–3.35 Å
O ×1 at 0.4148 0.8051 0.1871; neighbours 1 Mo at 1.85 Å, 1 Mg at 2.12 Å, 3 Rb at 2.88–3.02 Å, 1 Na at 2.95 Å
O ×1 at 0.3227 0.3447 0.1530; neighbours 1 Mo at 1.86 Å, 1 Mg at 2.07 Å, 4 Rb at 2.87–3.60 Å
O ×1 at 0.2120 0.7522 0.4903; neighbours 1 Mo at 1.81 Å, 1 Na at 2.46 Å, 4 Rb at 2.81–3.23 Å
O ×1 at 0.1808 0.5008 0.8538; neighbours 1 Mo at 1.82 Å, 1 Mg at 2.14 Å, 1 Na at 2.46 Å, 1 Rb at 3.00 Å
O ×1 at 0.8670 0.5561 0.1530; neighbours 1 Mo at 1.83 Å, 1 Mg at 2.17 Å, 3 Rb at 2.89–3.15 Å
Volume 250.6 Å³ per formula unit, formation energy -30.93 eV per formula unit

Mg6NbMo
Space group Amm2 (No. 38), 16 atoms in the conventional cell
Cell: a = 4.803 Å, b = 5.991 Å, c = 10.963 Å
Mg ×4 at 0.0000 0.2600 0.0756; neighbours 8 Mg at 2.88–3.20 Å, 2 Nb at 2.95–3.29 Å, 2 Mo at 3.06 Å
Mg ×2 at 0.0000 0.0000 0.3308; neighbours 10 Mg at 2.97–3.20 Å, 2 Nb at 3.00 Å
Mg ×4 at 0.5000 0.7417 0.4240; neighbours 8 Mg at 2.90–3.17 Å, 2 Mo at 2.96–3.29 Å, 2 Nb at 3.07 Å
Mg ×2 at 0.5000 0.0000 0.1714; neighbours 10 Mg at 2.97–3.17 Å, 2 Mo at 3.00 Å
Nb ×2 at 0.0000 0.5000 0.3108; neighbours 2 Mo at 2.75 Å, 10 Mg at 2.95–3.29 Å
Mo ×2 at 0.5000 0.5000 0.1887; neighbours 2 Nb at 2.75 Å, 10 Mg at 2.96–3.29 Å
Volume 157.7 Å³ per formula unit, formation energy 1.99 eV per formula unit

Mg6NbMo
Space group Pm (No. 6), 8 atoms in the conventional cell
Cell: a = 5.737 Å, b = 4.848 Å, c = 6.009 Å, β = 108.43 °
Mg ×1 at 0.6224 0.0000 0.8833; neighbours 8 Mg at 2.86–3.43 Å, 2 Mo at 2.97–3.05 Å, 2 Nb at 3.35–3.54 Å
Mg ×1 at 0.1195 0.0000 0.8704; neighbours 10 Mg at 2.86–3.47 Å, 2 Nb at 2.97–3.05 Å, 2 Mo at 3.37–3.52 Å
Mg ×1 at 0.8719 0.5000 0.1298; neighbours 10 Mg at 2.81–3.45 Å, 2 Nb at 3.04 Å, 2 Mo at 3.51 Å
Mg ×1 at 0.3759 0.5000 0.1452; neighbours 9 Mg at 2.82–3.43 Å, 2 Mo at 2.87 Å, 2 Nb at 3.23 Å
Mg ×1 at 0.3885 0.5000 0.6183; neighbours 10 Mg at 2.82–3.47 Å, 2 Nb at 2.92 Å, 2 Mo at 3.20 Å
Mg ×1 at 0.8757 0.5000 0.5985; neighbours 7 Mg at 2.81–3.27 Å, 2 Mo at 3.00 Å, 2 Nb at 3.42 Å
Nb ×1 at 0.1601 0.0000 0.3758; neighbours 2 Mo at 2.44–3.30 Å, 12 Mg at 2.92–3.54 Å
Mo ×1 at 0.5860 0.0000 0.3788; neighbours 2 Nb at 2.44–3.30 Å, 12 Mg at 2.87–3.52 Å
Volume 158.5 Å³ per formula unit, formation energy 2.43 eV per formula unit

Mg2Nb2MoO8
Space group P1 (No. 1), 26 atoms in the conventional cell
Cell: a = 5.123 Å, b = 5.915 Å, c = 9.769 Å, α = 105.80 °, β = 90.45 °, γ = 90.74 °
Mg ×1 at 0.2373 0.8690 0.4595; neighbours 6 O at 1.98–2.30 Å
Mg ×1 at 0.2279 0.3962 0.5440; neighbours 6 O at 1.95–2.37 Å
Mg ×1 at 0.7449 0.1333 0.5615; neighbours 5 O at 1.92–2.37 Å
Mg ×1 at 0.7468 0.5822 0.4595; neighbours 6 O at 1.99–2.31 Å
Nb ×1 at 0.2944 0.9933 0.7655; neighbours 6 O at 1.96–2.24 Å, 1 Nb at 2.69 Å
Nb ×1 at 0.2386 0.2917 0.2243; neighbours 6 O at 1.89–2.31 Å
Nb ×1 at 0.7240 0.9734 0.2429; neighbours 6 O at 1.87–2.14 Å
Nb ×1 at 0.7294 0.7425 0.7646; neighbours 6 O at 1.92–2.13 Å, 1 Nb at 2.69 Å
Mo ×1 at 0.2215 0.6144 0.0039; neighbours 6 O at 1.98–2.26 Å, 1 Mo at 2.48 Å
Mo ×1 at 0.8097 0.3882 0.9984; neighbours 6 O at 2.00–2.14 Å, 1 Mo at 2.48 Å
O ×1 at 0.6384 0.0843 0.8698; neighbours 2 Nb at 2.02–2.06 Å, 1 Mo at 2.07 Å
O ×1 at 0.9080 0.1837 0.1309; neighbours 2 Nb at 1.93–2.09 Å, 1 Mo at 2.06 Å
O ×1 at 0.3943 0.9569 0.1378; neighbours 2 Nb at 1.96–2.10 Å, 1 Mo at 2.26 Å
O ×1 at 0.0976 0.8073 0.8687; neighbours 2 Nb at 1.96–2.12 Å, 1 Mo at 2.07 Å
O ×1 at 0.1266 0.2997 0.8788; neighbours 2 Mo at 1.98–2.00 Å, 1 Nb at 2.05 Å
O ×1 at 0.4555 0.4406 0.1177; neighbours 1 Nb at 1.89 Å, 2 Mo at 2.09–2.14 Å
O ×1 at 0.9028 0.7186 0.1274; neighbours 1 Nb at 1.87 Å, 2 Mo at 2.04–2.06 Å
O ×1 at 0.5826 0.5740 0.8892; neighbours 1 Nb at 1.92 Å, 2 Mo at 2.09–2.15 Å
O ×1 at 0.9407 0.8967 0.6245; neighbours 3 Mg at 1.96–2.31 Å, 2 Nb at 2.13–2.24 Å
O ×1 at 0.5401 0.2869 0.3613; neighbours 2 Mg at 2.03–2.37 Å, 2 Nb at 2.04–2.14 Å
O ×1 at 0.8745 0.4509 0.6179; neighbours 3 Mg at 1.92–2.02 Å, 1 Nb at 2.07 Å
O ×1 at 0.6040 0.8358 0.3835; neighbours 1 Nb at 1.88 Å, 3 Mg at 1.99–2.22 Å
O ×1 at 0.1057 0.5453 0.3691; neighbours 1 Nb at 1.90 Å, 3 Mg at 1.98–2.22 Å
O ×1 at 0.3789 0.1463 0.6145; neighbours 3 Mg at 1.95–2.03 Å, 1 Nb at 1.98 Å
O ×1 at 0.4375 0.6927 0.6140; neighbours 3 Mg at 2.00–2.30 Å, 2 Nb at 2.05–2.12 Å
O ×1 at 0.0382 0.0962 0.3711; neighbours 2 Nb at 2.03–2.31 Å, 3 Mg at 2.06–2.37 Å
Volume 142.4 Å³ per formula unit, formation energy -34.74 eV per formula unit

Mg6MoNi
Space group Amm2 (No. 38), 16 atoms in the conventional cell
Cell: a = 4.730 Å, b = 5.870 Å, c = 10.687 Å
Mg ×4 at 0.5000 0.7373 0.0849; neighbours 1 Ni at 2.75 Å, 8 Mg at 2.79–3.09 Å, 2 Mo at 2.95 Å
Mg ×2 at 0.5000 0.0000 0.3270; neighbours 10 Mg at 2.91–3.09 Å, 2 Ni at 2.94 Å
Mg ×4 at 0.0000 0.2573 0.4207; neighbours 8 Mg at 2.85–3.08 Å, 2 Mo at 2.89–3.21 Å, 2 Ni at 3.02 Å
Mg ×2 at 0.0000 0.0000 0.1691; neighbours 10 Mg at 2.91–3.08 Å, 2 Mo at 2.94 Å
Ni ×2 at 0.5000 0.5000 0.3071; neighbours 2 Mo at 2.70 Å, 8 Mg at 2.75–3.02 Å
Mo ×2 at 0.0000 0.5000 0.1856; neighbours 2 Ni at 2.70 Å, 10 Mg at 2.89–3.21 Å
Volume 148.4 Å³ per formula unit, formation energy 1.89 eV per formula unit